Isostructural Mg6QMo, Q = Ti, Cr, Mn and Co, Amm2 (No. 38) (computed, from a machine-learned potential, ±5 kJ/mol per atom)

compound  a (Å)  b (Å)  c (Å)   volume per formula unit (Å³)  energy of formation (kJ/mol)
Mg6TiMo   4.804  5.982  11.037  158.6                         159
Mg6CrMo   4.788  5.942  10.872  154.6                         233
Mg6MnMo   4.824  5.991  10.807  156.2                         181
Mg6CoMo   4.711  5.853  10.761  148.4                         205

* * *

Isostructural Mg6TSb, T = Cr, Mo and W, Amm2 (No. 38) (±1.2 kcal/mol per atom)

Mg6CrSb: a 5.093 Å; b 6.203 Å; c 10.826 Å; formation energy 7 kcal/mol. Mg6MoSb: a 5.099 Å; b 5.919 Å; c 10.751 Å; formation energy 26 kcal/mol. Mg6WSb: a 5.107 Å; b 5.901 Å; c 10.708 Å; formation energy 45 kcal/mol.

* * *

Isostructural Mg6GSb, G = Cr, Mn, Fe and Co, Amm2 (No. 38) (±5 kJ/mol per atom)

compound  a (Å)  b (Å)  c (Å)   shortest distance from G (Å)  energy of formation (kJ/mol)
Mg6CrSb   5.029  6.301  10.762  3.06                          25
Mg6MnSb   5.096  6.275  10.763  3.05                          -20
Mg6FeSb   4.970  6.226  10.631  2.95                          45
Mg6CoSb   4.875  6.188  10.785  2.77                          21

* * *

Isostructural Mg6RV, R = Ti, Zr and Hf, Amm2 (No. 38) (±0.05 eV/atom)

| compound | a (Å) | b (Å) | c (Å) | volume per formula unit (Å³) | R–V distance (Å) | energy of formation (eV/atom) |
| --- | --- | --- | --- | --- | --- | --- |
| Mg6TiV | 4.865 | 6.100 | 10.970 | 162.8 | 2.82 | 0.201 |
| Mg6ZrV | 4.934 | 6.191 | 11.123 | 169.9 | 2.89 | 0.172 |
| Mg6HfV | 4.924 | 6.177 | 11.058 | 168.2 | 2.88 | 0.196 |

* * *

Isostructural CaMgJ, J = Si, Ge, Sn and Pb, Pnma (No. 62) (±0.05 eV per atom)

| compound | a (Å) | b (Å) | c (Å) | J–Mg distance (Å) | energy of formation (eV per formula unit) |
| --- | --- | --- | --- | --- | --- |
| CaMgSi | 7.439 | 4.416 | 8.263 | 2.73 | -1.41 |
| CaMgGe | 7.478 | 4.434 | 8.332 | 2.75 | -1.85 |
| CaMgSn | 7.820 | 4.673 | 8.706 | 2.90 | -1.89 |
| CaMgPb | 7.859 | 4.684 | 8.824 | 2.92 | -1.66 |

* * *

Isostructural MgJHg2, J = Ce, Nd, Sm, Eu, Ho, Tm and Lu, Fm-3m (No. 225) (±5 kJ/mol per atom)

MgCeHg2: a 7.257 Å; volume per formula unit 95.5 Å³; J–Hg distance 3.14 Å; formation energy from the elements -224 kJ/mol. MgNdHg2: a 7.191 Å; volume per formula unit 92.9 Å³; J–Hg distance 3.11 Å; formation energy from the elements -229 kJ/mol. MgSmHg2: a 7.142 Å; volume per formula unit 91.1 Å³; J–Hg distance 3.09 Å; formation energy from the elements -227 kJ/mol. MgEuHg2: a 7.302 Å; volume per formula unit 97.3 Å³; J–Hg distance 3.16 Å; formation energy from the elements -194 kJ/mol. MgHoHg2: a 7.041 Å; volume per formula unit 87.3 Å³; J–Hg distance 3.05 Å; formation energy from the elements -224 kJ/mol. MgTmHg2: a 7.009 Å; volume per formula unit 86.1 Å³; J–Hg distance 3.03 Å; formation energy from the elements -216 kJ/mol. MgLuHg2: a 6.971 Å; volume per formula unit 84.7 Å³; J–Hg distance 3.02 Å; formation energy from the elements -207 kJ/mol.